Relaxed crystal structure (calculated, machine-learned potential, ±0.03 eV per atom)

CsK2InCl6
Space group Fm-3m (No. 225), 40 atoms in the conventional cell
Cell: a = 11.270 Å
Cs ×4 at 0.5000 0.0000 0.0000
K ×8 at 0.2500 0.2500 0.7500
In ×4 at 0.5000 0.0000 0.5000
Cl ×24 at 0.2207 0.0000 0.0000
Volume 357.9 Å³ per formula unit, formation energy -18.15 eV per formula unit
Same arrangement of atoms: K2TlBiF6, Ba2TmTaO6, Sr2NbSbO6, CsRb2InCl6

* * *

Relaxed crystal structures (±0.05 eV/atom)

CaWF6
Space group P-1 (No. 2), 8 atoms in the conventional cell
Cell: a = 5.571 Å, b = 5.613 Å, c = 5.861 Å, α = 62.12 °, β = 61.89 °, γ = 60.59 °
Ca ×1 at 0.5000 0.5000 0.5000; neighbours 6 F at 2.22–2.26 Å
W ×1 at 0.0000 0.0000 0.0000; neighbours 6 F at 1.95–2.00 Å
F ×2 at 0.6745 0.2236 0.2358; neighbours 1 W at 1.95 Å, 1 Ca at 2.26 Å
F ×2 at 0.8641 0.6662 0.2374; neighbours 1 W at 2.00 Å, 1 Ca at 2.22 Å
F ×2 at 0.7655 0.1364 0.7713; neighbours 1 W at 1.95 Å, 1 Ca at 2.26 Å
Volume 134.0 Å³ per formula unit, formation energy -3.123 eV/atom

---

H3PO3
Space group Pna2_1 (No. 33), 56 atoms in the conventional cell
Cell: a = 7.767 Å, b = 11.045 Å, c = 7.319 Å
P ×4 at 0.5116 0.3827 0.0116; neighbours 3 O at 1.61 Å
P ×4 at 0.5067 0.1526 0.4378; neighbours 3 O at 1.60–1.62 Å
H ×4 at 0.7723 0.3524 0.9132; neighbours 1 O at 0.98 Å
H ×4 at 0.4262 0.2861 0.7612; neighbours 1 O at 0.98 Å
H ×4 at 0.4398 0.5419 0.8385; neighbours 1 O at 0.97 Å
H ×4 at 0.2871 0.2852 0.4718; neighbours 1 O at 0.98 Å
H ×4 at 0.4561 0.0749 0.1718; neighbours 1 O at 0.98 Å
H ×4 at 0.3106 0.0244 0.5313; neighbours 1 O at 0.98 Å
O ×4 at 0.6821 0.4128 0.8942; neighbours 1 H at 0.98 Å, 1 P at 1.61 Å
O ×4 at 0.4255 0.2740 0.8940; neighbours 1 H at 0.98 Å, 1 P at 1.62 Å
O ×4 at 0.4009 0.5000 0.9482; neighbours 1 H at 0.97 Å, 1 P at 1.62 Å
O ×4 at 0.4035 0.2677 0.5176; neighbours 1 H at 0.98 Å, 1 P at 1.61 Å
O ×4 at 0.4037 0.1372 0.2494; neighbours 1 H at 0.98 Å, 1 P at 1.60 Å
O ×4 at 0.4332 0.0398 0.5556; neighbours 1 H at 0.98 Å, 1 P at 1.62 Å
Volume 78.5 Å³ per formula unit, formation energy -1.324 eV/atom

---

Na4MgCu4O8
Space group P1 (No. 1), 17 atoms in the conventional cell
Cell: a = 5.503 Å, b = 5.574 Å, c = 8.496 Å, α = 80.51 °, β = 72.76 °, γ = 75.63 °
Na ×1 at 0.1374 0.9809 0.4469; neighbours 5 O at 2.26–2.39 Å
Na ×1 at 0.3085 0.7763 0.0940; neighbours 5 O at 2.19–2.26 Å
Na ×1 at 0.1161 0.4912 0.4459; neighbours 5 O at 2.24–2.43 Å
Na ×1 at 0.7126 0.2263 0.8015; neighbours 3 O at 2.19–2.42 Å
Mg ×1 at 0.2986 0.2760 0.1034; neighbours 5 O at 1.99–2.08 Å
Cu ×1 at 0.7226 0.6367 0.2472; neighbours 4 O at 1.92–1.97 Å
Cu ×1 at 0.7277 0.1343 0.2513; neighbours 4 O at 1.81–1.84 Å
Cu ×1 at 0.2384 0.8719 0.7780; neighbours 4 O at 1.90–1.98 Å
Cu ×1 at 0.2158 0.3810 0.7782; neighbours 4 O at 1.81–1.83 Å
O ×1 at 0.5063 0.9693 0.2141; neighbours 2 Cu at 1.82–1.97 Å, 1 Mg at 2.06 Å, 2 Na at 2.23–2.37 Å
O ×1 at 0.1369 0.6729 0.6570; neighbours 2 Cu at 1.81–1.90 Å, 2 Na at 2.24–2.26 Å
O ×1 at 0.5046 0.4290 0.2149; neighbours 2 Cu at 1.83–1.96 Å, 1 Mg at 2.07 Å, 2 Na at 2.22–2.43 Å
O ×1 at 0.1220 0.1902 0.6603; neighbours 2 Cu at 1.83–1.95 Å, 3 Na at 2.19–2.28 Å
O ×1 at 0.9292 0.8330 0.2939; neighbours 2 Cu at 1.81–1.92 Å, 3 Na at 2.26–2.32 Å
O ×1 at 0.3318 0.5438 0.9016; neighbours 2 Cu at 1.82–1.98 Å, 1 Mg at 2.08 Å, 2 Na at 2.20–2.42 Å
O ×1 at 0.9546 0.3140 0.2719; neighbours 2 Cu at 1.84–1.95 Å, 1 Mg at 1.99 Å, 2 Na at 2.38 Å
O ×1 at 0.3173 0.0947 0.9049; neighbours 2 Cu at 1.83–1.97 Å, 1 Mg at 2.07 Å, 2 Na at 2.19–2.34 Å
Volume 239.9 Å³ per formula unit, formation energy -1.320 eV/atom